## Relaxed crystal structures (computed, from a machine-learned potential, ±1.2 kcal/mol per atom)

EuGaGe
Space group P6_3/mmc (No. 194), 12 atoms in the conventional cell
Cell: a = 4.241 Å, c = 17.855 Å
Eu ×2 at 0.0000 0.0000 0.0000
Eu ×2 at 0.0000 0.0000 0.7500
Ga ×4 at 0.3333 0.6667 0.8522
Ge ×4 at 0.6667 0.3333 0.8870
Volume 69.5 Å³ per formula unit, formation energy -47 kcal/mol

BaSr3O4
Space group Pm-3m (No. 221), 8 atoms in the conventional cell
Cell: a = 5.249 Å
Ba ×1 at 0.0000 0.0000 0.0000
Sr ×3 at 0.0000 0.5000 0.5000
O ×3 at 0.5000 0.0000 0.0000
O ×1 at 0.5000 0.5000 0.5000
Volume 144.6 Å³ per formula unit, formation energy -550 kcal/mol

Li8Sm7Ge10
Space group Cmmm (No. 65), 50 atoms in the conventional cell
Cell: a = 6.797 Å, b = 32.885 Å, c = 4.343 Å
Li ×8 at 0.1908 0.4250 0.5000
Li ×8 at 0.3123 0.3572 0.0000
Sm ×4 at 0.0000 0.3392 0.5000
Sm ×4 at 0.0000 0.2207 0.5000
Sm ×4 at 0.0000 0.0569 0.0000
Sm ×2 at 0.0000 0.5000 0.0000
Ge ×8 at 0.1836 0.2850 0.0000
Ge ×4 at 0.0000 0.1267 0.5000
Ge ×4 at 0.0000 0.4061 0.0000
Ge ×4 at 0.8136 0.0000 0.5000
Volume 485.4 Å³ per formula unit, formation energy -431 kcal/mol

InPO4
Space group Pnma (No. 62), 24 atoms in the conventional cell
Cell: a = 8.867 Å, b = 6.861 Å, c = 4.794 Å
In ×4 at 0.0000 0.5000 0.0000
P ×4 at 0.8225 0.7500 0.4831
O ×8 at 0.1254 0.4370 0.6533
O ×4 at 0.3778 0.7500 0.7098
O ×4 at 0.1467 0.7500 0.0393
Volume 72.9 Å³ per formula unit, formation energy -326 kcal/mol

Ba2FeF6
Space group I4/mmm (No. 139), 18 atoms in the conventional cell
Cell: a = 4.168 Å, c = 15.626 Å
Ba ×4 at 0.0000 0.0000 0.3485
Fe ×2 at 0.0000 0.0000 0.0000
F ×4 at 0.0000 0.0000 0.1242
F ×4 at 0.0000 0.5000 0.2500
F ×4 at 0.0000 0.5000 0.0000
Volume 135.7 Å³ per formula unit, formation energy -749 kcal/mol

YVW2O8
Space group Pc (No. 7), 24 atoms in the conventional cell
Cell: a = 5.098 Å, b = 5.608 Å, c = 10.792 Å, β = 114.06 °
Y ×2 at 0.9990 0.2972 0.7517
V ×2 at 0.4992 0.3289 0.2514
W ×2 at 0.7574 0.8227 0.5060
W ×2 at 0.2394 0.8233 0.9950
O ×2 at 0.2571 0.6240 0.8625
O ×2 at 0.7350 0.6262 0.6347
O ×2 at 0.8456 0.0774 0.3827
O ×2 at 0.1532 0.0902 0.1123
O ×2 at 0.7565 0.4010 0.8809
O ×2 at 0.2508 0.3943 0.6257
O ×2 at 0.3556 0.1059 0.9031
O ×2 at 0.6511 0.8933 0.0940
Volume 140.9 Å³ per formula unit, formation energy -715 kcal/mol

SrCaS2
Space group P4/mmm (No. 123), 4 atoms in the conventional cell
Cell: a = 4.135 Å, c = 5.846 Å
Sr ×1 at 0.0000 0.0000 0.0000
Ca ×1 at 0.5000 0.5000 0.5000
S ×1 at 0.0000 0.0000 0.5000
S ×1 at 0.5000 0.5000 0.0000
Volume 99.9 Å³ per formula unit, formation energy -225 kcal/mol

LuBO3
Space group Ama2 (No. 40), 20 atoms in the conventional cell
Cell: a = 8.296 Å, b = 6.286 Å, c = 4.295 Å
Lu ×4 at 0.0000 0.5000 0.5726
B ×4 at 0.2500 0.6382 0.1300
O ×8 at 0.1012 0.6711 0.9947
O ×4 at 0.2500 0.0775 0.9345
Volume 56.0 Å³ per formula unit, formation energy -389 kcal/mol